## Relaxed crystal structures (calculated, from a machine-learned potential, ±0.03 eV per atom)

Y4GeO8F2
Space group P1 (No. 1), 15 atoms in the conventional cell
Cell: a = 5.584 Å, b = 6.297 Å, c = 6.844 Å, α = 90.31 °, β = 111.03 °, γ = 109.39 °
Y ×1 at 0.8773 0.7103 0.8699; neighbours 1 F at 2.27 Å, 7 O at 2.31–2.90 Å
Y ×1 at 0.1255 0.2647 0.1471; neighbours 6 O at 2.19–2.38 Å, 1 F at 2.24 Å
Y ×1 at 0.5690 0.9505 0.2665; neighbours 5 O at 2.16–2.35 Å, 2 F at 2.25–2.27 Å
Y ×1 at 0.4581 0.0688 0.7542; neighbours 5 O at 2.24–2.37 Å, 2 F at 2.27–2.37 Å
Ge ×1 at 0.1062 0.4407 0.6516; neighbours 4 O at 1.75–1.80 Å
O ×1 at 0.9492 0.2619 0.4084; neighbours 1 Ge at 1.76 Å, 2 Y at 2.24–2.33 Å
O ×1 at 0.1034 0.7192 0.6447; neighbours 1 Ge at 1.76 Å, 2 Y at 2.31 Å
O ×1 at 0.3612 0.6055 0.1037; neighbours 1 O at 1.53 Å, 3 Y at 2.16–2.90 Å
O ×1 at 0.4371 0.4310 0.7653; neighbours 1 Ge at 1.75 Å, 2 Y at 2.32–2.35 Å
O ×1 at 0.1586 0.6378 0.1924; neighbours 1 O at 1.53 Å, 3 Y at 2.31–2.35 Å
O ×1 at 0.8957 0.3389 0.8020; neighbours 1 Ge at 1.80 Å, 3 Y at 2.37–2.42 Å
O ×1 at 0.7513 0.9624 0.0219; neighbours 4 Y at 2.19–2.31 Å
O ×1 at 0.2721 0.0434 0.9976; neighbours 4 Y at 2.22–2.36 Å
F ×1 at 0.6462 0.8627 0.5992; neighbours 3 Y at 2.27–2.37 Å
F ×1 at 0.3848 0.1371 0.4165; neighbours 3 Y at 2.24–2.27 Å
Volume 209.8 Å³ per formula unit, formation energy -51.09 eV per formula unit

Y6Ge2O13F3
Space group P1 (No. 1), 24 atoms in the conventional cell
Cell: a = 5.305 Å, b = 6.026 Å, c = 10.101 Å, α = 89.11 °, β = 89.37 °, γ = 73.05 °
Y ×1 at 0.7112 0.8144 0.7475; neighbours 7 O at 2.28–2.44 Å, 1 F at 2.40 Å
Y ×1 at 0.2841 0.1837 0.2533; neighbours 6 O at 2.26–2.42 Å, 2 F at 2.40–2.42 Å
Y ×1 at 0.8236 0.3062 0.9565; neighbours 7 O at 2.24–2.98 Å, 1 F at 2.34 Å
Y ×1 at 0.1788 0.7018 0.4474; neighbours 2 F at 2.25–2.28 Å, 6 O at 2.29–2.64 Å
Y ×1 at 0.1842 0.7063 0.0487; neighbours 1 F at 2.26 Å, 7 O at 2.28–2.74 Å
Y ×1 at 0.8128 0.2955 0.5541; neighbours 2 F at 2.24–2.32 Å, 6 O at 2.28–2.48 Å
Ge ×1 at 0.6861 0.5072 0.2533; neighbours 5 O at 1.77–1.87 Å
Ge ×1 at 0.3127 0.4916 0.7470; neighbours 5 O at 1.78–1.89 Å
O ×1 at 0.5124 0.3829 0.1276; neighbours 1 Ge at 1.87 Å, 3 Y at 2.30–2.34 Å
O ×1 at 0.4817 0.6271 0.6213; neighbours 1 Ge at 1.86 Å, 3 Y at 2.29–2.35 Å
O ×1 at 0.4964 0.6100 0.8743; neighbours 1 Ge at 1.89 Å, 3 Y at 2.28–2.36 Å
O ×1 at 0.5079 0.3775 0.3795; neighbours 1 Ge at 1.87 Å, 3 Y at 2.30–2.35 Å
O ×1 at 0.9541 0.4683 0.1318; neighbours 1 Ge at 1.83 Å, 3 Y at 2.25–2.40 Å
O ×1 at 0.0431 0.5335 0.6288; neighbours 1 Ge at 1.83 Å, 3 Y at 2.28–2.38 Å
O ×1 at 0.0573 0.5331 0.8712; neighbours 1 Ge at 1.80 Å, 3 Y at 2.25–2.44 Å
O ×1 at 0.9490 0.4609 0.3733; neighbours 1 Ge at 1.81 Å, 3 Y at 2.28–2.39 Å
O ×1 at 0.4732 0.7952 0.2542; neighbours 1 Ge at 1.77 Å, 3 Y at 2.26–2.74 Å
O ×1 at 0.5241 0.2046 0.7291; neighbours 1 Ge at 1.78 Å, 3 Y at 2.28–2.98 Å
O ×1 at 0.9591 0.0843 0.7634; neighbours 3 Y at 2.37–2.46 Å
O ×1 at 0.0313 0.9084 0.2484; neighbours 3 Y at 2.37–2.42 Å
O ×1 at 0.7868 0.9447 0.9590; neighbours 3 Y at 2.24–2.37 Å
F ×1 at 0.2118 0.0621 0.4743; neighbours 3 Y at 2.25–2.40 Å
F ×1 at 0.2306 0.0657 0.0296; neighbours 3 Y at 2.26–2.42 Å
F ×1 at 0.7877 0.9351 0.5265; neighbours 3 Y at 2.24–2.40 Å
Volume 308.8 Å³ per formula unit, formation energy -77.45 eV per formula unit

ZnGeO6F6
Space group R-3 (No. 148), 42 atoms in the conventional cell
Cell: a = 9.367 Å, c = 7.420 Å
Zn ×3 at 0.0000 0.0000 0.5000; neighbours 6 O at 2.18 Å
Ge ×3 at 0.0000 0.0000 0.0000; neighbours 6 F at 1.80 Å
O ×18 at 0.2121 0.0180 0.3566; neighbours 1 Zn at 2.18 Å
F ×18 at 0.5002 0.3067 0.4759; neighbours 1 Ge at 1.80 Å
Volume 187.9 Å³ per formula unit, formation energy -3.72 eV per formula unit

Rb2GeF6
Space group P-3m1 (No. 164), 9 atoms in the conventional cell
Cell: a = 5.778 Å, c = 4.727 Å
Rb ×2 at 0.3333 0.6667 0.6963; neighbours 12 F at 2.93–3.07 Å
Ge ×1 at 0.0000 0.0000 0.0000; neighbours 6 F at 1.79 Å
F ×6 at 0.8519 0.1481 0.7867; neighbours 1 Ge at 1.79 Å, 4 Rb at 2.93–3.07 Å
Volume 136.6 Å³ per formula unit, formation energy -27.19 eV per formula unit

Rb2GeF6
Space group P6_3mc (No. 186), 18 atoms in the conventional cell
Cell: a = 5.875 Å, c = 9.535 Å
Rb ×2 at 0.0000 0.0000 0.0953; neighbours 12 F at 2.93–3.17 Å
Rb ×2 at 0.6667 0.3333 0.3739; neighbours 12 F at 2.91–2.98 Å
Ge ×2 at 0.6667 0.3333 0.7569; neighbours 6 F at 1.79 Å
F ×6 at 0.5238 0.4762 0.6467; neighbours 1 Ge at 1.79 Å, 4 Rb at 2.91–2.99 Å
F ×6 at 0.1872 0.8128 0.3612; neighbours 1 Ge at 1.79 Å, 4 Rb at 2.93–3.17 Å
Volume 142.5 Å³ per formula unit, formation energy -27.18 eV per formula unit

Rb2GeF6
Space group Fm-3m (No. 225), 36 atoms in the conventional cell
Cell: a = 8.435 Å
Rb ×8 at 0.7500 0.2500 0.7500; neighbours 12 F at 3.00 Å
Ge ×4 at 0.5000 0.5000 0.0000; neighbours 6 F at 1.79 Å
F ×24 at 0.0000 0.2878 0.5000; neighbours 1 Ge at 1.79 Å, 4 Rb at 3.00 Å
Volume 150.0 Å³ per formula unit, formation energy -27.14 eV per formula unit